## Lowest-energy products of mixtures of solids, 0 K (computed, from a machine-learned potential)

CdBr2 + W: no products of lower energy found
MnI2 + TcI4: no products of lower energy found
CdBr2 + Bi: no products of lower energy found

CdBr2 + AcBr3: no products of lower energy found
BaBr2 + FeBr3: no products of lower energy found
ThBr4 + LaBr3: no products of lower energy found
YbF3 + Tc: no products of lower energy found

CdBr2 + SmBr3: no products of lower energy found
Eu2O3 + Pb: no products of lower energy found
FeBr2 + 2 Li = Fe + 2 LiBr   -4.72 ± 0.1 eV
PuTe2 + Tm2Te3: no products of lower energy found
ZnS + TcS2: no products of lower energy found
TcF4 + GeF4: no products of lower energy found
SiBr4 + HgBr2: no products of lower energy found
Mn3N2 + ErN: no products of lower energy found
CsCl + Hg: no products of lower energy found
YbBr3 + PBr3: no products of lower energy found

## Reaction energies between solids at 0 K

3 CdBr2 + La2S3 = 3 CdS + 2 LaBr3
Formation energies (kcal/mol): CdBr2 -73.0; La2S3 -287.1; CdS -36.9; LaBr3 -211.5.
ΔE = 3×(-36.9) + 2×(-211.5) − 3×(-73.0) − 1×(-287.1) ≈ -28 ± 7 kcal/mol

3 ZnSe + Lu2O3 = 3 ZnO + Lu2Se3
Formation energies (kcal/mol): ZnSe -42.6; Lu2O3 -458.3; ZnO -84.2; Lu2Se3 -244.4.
ΔE = 3×(-84.2) + 1×(-244.4) − 3×(-42.6) − 1×(-458.3) ≈ 89 ± 8 kcal/mol

K2O + SrI2 = 2 KI + SrO
Formation energies (kcal/mol): K2O -84; SrI2 -136; KI -79; SrO -142.
ΔE = 2×(-79) + 1×(-142) − 1×(-84) − 1×(-136) = -80 ± 2 kcal/mol

3 CaSe + 2 LaBr3 = 3 CaBr2 + La2Se3
Formation energies (kcal/mol): CaSe -107; LaBr3 -212; CaBr2 -161; La2Se3 -266.
ΔE = 3×(-161) + 1×(-266) − 3×(-107) − 2×(-212) = -4 ± 10 kcal/mol

## Lowest-energy products of mixtures of solids, 0 K

CdBr2 + RhBr3: no products of lower energy found
2 PdF4 + TlF → 2 PdF3 + TlF3   -2.95 ± 0.09 eV

CdBr2 + Mn = Cd + MnBr2   -19 ± 1.8 kcal/mol
K2Te + La2Te3 = 2 KLaTe2   -20 ± 6 kcal/mol
WSe2 + Zr = W + ZrSe2   -61 ± 4 kcal/mol

CdBr2 + YBr3: no products of lower energy found
ZnI2 + AsI3: no products of lower energy found
3 MnF4 + 4 Tl -> TlF + TlMnF3 + 2 TlMnF4   -259 ± 9 kcal/mol

## Polymorphs of CsCdBr3 (±3 kJ/mol)

A) P6_3/mmc, 165.2 Å³ per formula unit, relative energy 0.0 kJ/mol; a = 7.581 Å, c = 6.639 Å
   Cs (0.333, 0.667, 0.750): 12 Br at 3.79–3.97 Å
   Cd (0.000, 0.000, 0.000): 6 Br at 2.75 Å
   Br (0.167, 0.833, 0.250): 2 Cd at 2.75 Å, 4 Cs at 3.79–3.97 Å

B) Pm-3m, 162.5 Å³ per formula unit, relative energy 10.1 kJ/mol; a = 5.457 Å
   Cs (0.500, 0.500, 0.500): 12 Br at 3.86 Å
   Cd (0.000, 0.000, 0.000): 6 Br at 2.73 Å
   Br (0.500, 0.000, 0.000): 2 Cd at 2.73 Å, 4 Cs at 3.86 Å

## Reaction energies between solids at 0 K

2 CdBr2 + HfF4 ⟶ 2 CdF2 + HfBr4
Formation energies (eV): CdBr2 -3.16; HfF4 -20.12; CdF2 -7.31; HfBr4 -7.34.
ΔE = 2×(-7.31) + 1×(-7.34) − 2×(-3.16) − 1×(-20.12) = 4.48 ± 0.08 eV

2 CaTe + ZrSe2 ⟶ 2 CaSe + ZrTe2
Formation energies (eV): CaTe -3.79; ZrSe2 -4.56; CaSe -4.63; ZrTe2 -3.08.
ΔE = 2×(-4.63) + 1×(-3.08) − 2×(-3.79) − 1×(-4.56) = -0.20 ± 0.2 eV

## Lowest-energy products of mixtures of solids, 0 K

CdBr2 + PaBr5: no products of lower energy found

NiTe + W: no products of lower energy found

2 AgF + Zn ⟶ 2 Ag + ZnF2
Formation energies (eV): AgF -2.115; Zn 0.000; Ag 0.000; ZnF2 -8.007.
ΔE = 2×(0.000) + 1×(-8.007) − 2×(-2.115) − 1×(0.000) ≈ -3.78 ± 0.1 eV

FeF2 + Ru: no products of lower energy found

OsSe2 + U ⟶ Os + USe2
Formation energies (eV): OsSe2 -0.90; U 0.00; Os 0.00; USe2 -4.67.
ΔE = 1×(0.00) + 1×(-4.67) − 1×(-0.90) − 1×(0.00) = -3.77 ± 0.15 eV

SnTe + Dy2Te3: no products of lower energy found

13 Np2O5 + 17 MoO2 ⟶ Mo17O47 + 26 NpO2
Formation energies (eV): Np2O5 -22.5445; MoO2 -6.0943; Mo17O47 -125.9098; NpO2 -11.0315.
ΔE = 1×(-125.9098) + 26×(-11.0315) − 13×(-22.5445) − 17×(-6.0943) ≈ -16.05 ± 0.7 eV

PtTe + Rb2Te ⟶ Rb2PtTe2
Formation energies (eV): PtTe -0.615; Rb2Te -3.519; Rb2PtTe2 -4.457.
ΔE = 1×(-4.457) − 1×(-0.615) − 1×(-3.519) ≈ -0.32 ± 0.15 eV